# Crystal structures (computed, ±1.2 kcal/mol per atom)

Ta2CrMn
Space group Immm (No. 71), 8 atoms in the conventional cell
Cell: a = 3.123 Å, b = 4.518 Å, c = 8.410 Å
Ta ×4 at 0.0000 0.0000 0.2478; neighbours 4 Mn at 2.60–3.10 Å, 4 Cr at 2.63–3.07 Å, 8 Ta at 2.75–4.24 Å
Mn ×2 at 0.0000 0.5000 0.5000; neighbours 8 Ta at 2.60–3.10 Å, 4 Cr at 2.75 Å, 2 Mn at 3.12 Å
Cr ×2 at 0.5000 0.0000 0.5000; neighbours 8 Ta at 2.63–3.07 Å, 4 Mn at 2.75 Å, 2 Cr at 3.12 Å
Volume 59.3 Å³ per formula unit, formation energy 7 kcal/mol

CrMn3Te4
Space group P-3m1 (No. 164), 8 atoms in the conventional cell
Cell: a = 4.124 Å, c = 13.172 Å
Mn ×1 at 0.0000 0.0000 0.0000; neighbours 6 Te at 2.91 Å, 2 Mn at 3.34 Å
Mn ×2 at 0.0000 0.0000 0.7467; neighbours 6 Te at 2.90 Å, 1 Cr at 3.25 Å, 1 Mn at 3.34 Å
Cr ×1 at 0.0000 0.0000 0.5000; neighbours 6 Te at 2.85 Å, 2 Mn at 3.25 Å
Te ×2 at 0.3333 0.6667 0.3807; neighbours 3 Cr at 2.85 Å, 3 Mn at 2.91 Å
Te ×2 at 0.3333 0.6667 0.8727; neighbours 6 Mn at 2.90 Å
Volume 194.0 Å³ per formula unit, formation energy -89 kcal/mol

Cr3MnTe4
Space group P2/m (No. 10), 8 atoms in the conventional cell
Cell: a = 6.412 Å, b = 4.076 Å, c = 7.087 Å, β = 90.10 °
Mn ×1 at 0.5000 0.0000 0.0000; neighbours 6 Te at 2.87–2.89 Å, 2 Cr at 3.21 Å
Cr ×1 at 0.5000 0.5000 0.5000; neighbours 6 Te at 2.83–2.87 Å, 2 Cr at 3.21 Å
Cr ×1 at 0.0000 0.0000 0.0000; neighbours 6 Te at 2.83–2.88 Å, 2 Mn at 3.21 Å
Cr ×1 at 0.0000 0.5000 0.5000; neighbours 6 Te at 2.81–2.84 Å, 2 Cr at 3.21 Å
Te ×2 at 0.7586 0.5000 0.8306; neighbours 4 Cr at 2.81–2.87 Å, 2 Mn at 2.89 Å
Te ×2 at 0.7485 0.0000 0.3368; neighbours 5 Cr at 2.83–2.88 Å, 1 Mn at 2.87 Å
Volume 185.2 Å³ per formula unit, formation energy -54 kcal/mol

Cr3MnTe4
Space group C2/m (No. 12), 16 atoms in the conventional cell
Cell: a = 14.625 Å, b = 4.083 Å, c = 7.071 Å, β = 118.74 °
Mn ×2 at 0.5000 0.5000 0.0000; neighbours 6 Te at 2.87 Å, 2 Cr at 3.19 Å
Cr ×2 at 0.5000 0.0000 0.5000; neighbours 6 Te at 2.84–2.86 Å, 2 Cr at 3.22 Å
Cr ×4 at 0.2489 0.0000 0.2480; neighbours 6 Te at 2.83–2.85 Å, 1 Mn at 3.19 Å, 1 Cr at 3.22 Å
Te ×4 at 0.3727 0.5000 0.2095; neighbours 5 Cr at 2.83–2.86 Å, 1 Mn at 2.88 Å
Te ×4 at 0.3733 0.0000 0.7032; neighbours 4 Cr at 2.84 Å, 2 Mn at 2.87 Å
Volume 185.1 Å³ per formula unit, formation energy -54 kcal/mol

* * *

TiCrMn2
Space group Fm-3m (No. 225), 16 atoms in the conventional cell
Cell: a = 5.822 Å
Ti ×4 at 0.5000 0.0000 0.5000
Mn ×8 at 0.2500 0.2500 0.2500
Cr ×4 at 0.0000 0.0000 0.5000
Volume 49.3 Å³ per formula unit, formation energy -11 kcal/mol

CrMo3
Space group Cmmm (No. 65), 8 atoms in the conventional cell
Cell: a = 3.096 Å, b = 4.379 Å, c = 8.680 Å
Cr ×2 at 0.0000 0.5000 0.0000
Mo ×4 at 0.0000 0.0000 0.7590
Mo ×2 at 0.0000 0.5000 0.5000
Volume 58.8 Å³ per formula unit, formation energy 4 kcal/mol

CrMo
Space group Cmmm (No. 65), 4 atoms in the conventional cell
Cell: a = 3.039 Å, b = 4.301 Å, c = 4.246 Å
Cr ×2 at 0.0000 0.0000 0.5000
Mo ×2 at 0.5000 0.0000 0.0000
Volume 27.7 Å³ per formula unit, formation energy 4 kcal/mol

Nb2CrMo
Space group Imm2 (No. 44), 8 atoms in the conventional cell
Cell: a = 3.152 Å, b = 4.450 Å, c = 9.002 Å
Nb ×2 at 0.0000 0.5000 0.1297
Nb ×2 at 0.0000 0.0000 0.3692
Cr ×2 at 0.5000 0.0000 0.1195
Mo ×2 at 0.5000 0.5000 0.3816
Volume 63.1 Å³ per formula unit, formation energy -1 kcal/mol